Isostructural J2CrN3, J = Mn, Fe, Co and Zn, Cmc2_1 (No. 36) (calculated, machine-learned potential, ±0.05 eV per atom)

compound: Mn2CrN3, Fe2CrN3, Co2CrN3, Zn2CrN3
a (Å): 9.744, 9.360, 8.914, 9.554
b (Å): 5.658, 5.419, 5.195, 5.576
c (Å): 5.177, 5.176, 5.142, 5.163
J–N distance (Å): 2.05, 1.95, 1.88, 2.01
formation energy (eV per formula unit): -1.75, -0.16, 0.34, -0.81

---

Isostructural Al2XN3, X = Cr, Mn, Fe, Co and Ni, Cmc2_1 (No. 36) (±0.05 eV/atom)

compound,a (Å),b (Å),c (Å),volume per formula unit (Å³),X–N distance (Å),formation energy (eV/atom)
Al2CrN3,9.388,5.583,4.925,64.5,1.95,-1.029
Al2MnN3,9.612,5.523,4.904,65.1,1.94,-1.046
Al2FeN3,9.466,5.456,5.013,64.7,1.96,-0.993
Al2CoN3,9.437,5.426,4.977,63.7,1.92,-0.797
Al2NiN3,9.389,5.409,5.000,63.5,1.92,-0.719

---

Isostructural Al2Z3Si3O12, Z = Ti, Mn, Fe and Co, Ia-3d (No. 230) (±0.7 kcal/mol per atom)

compound,a (Å),volume per formula unit (Å³),Z–O distance (Å),energy of formation (kcal/mol)
Al2Ti3Si3O12,11.519,191.1,2.25,-1411
Al2Mn3Si3O12,11.564,193.3,2.24,-1377
Al2Fe3Si3O12,11.470,188.6,2.21,-1270
Al2Co3Si3O12,11.401,185.2,2.20,-1240

---

Isostructural T2Mo3O12, T = Al, Ga and In, P2_1/c (No. 14) (±0.03 eV/atom)

compound   a (Å)   b (Å)  c (Å)   β (°)  volume per formula unit (Å³)  energy of formation (eV/atom)
Al2Mo3O12  15.398  9.012  15.360  109.2  251.6                         -2.389
Ga2Mo3O12  15.601  9.122  15.558  109.4  261.1                         -2.015
In2Mo3O12  16.308  9.691  16.120  108.7  301.7                         -1.942

---

Isostructural M2O3, M = Al, Ga and In, R-3c (No. 167) (±0.7 kcal/mol per atom)

| compound | a (Å) | c (Å) | M–O distance (Å) | formation energy from the elements (kcal/mol) |
| --- | --- | --- | --- | --- |
| Al2O3 | 4.743 | 12.944 | 1.85 | -403 |
| Ga2O3 | 4.965 | 13.376 | 1.92 | -261 |
| In2O3 | 5.467 | 14.452 | 2.11 | -220 |

---

Isostructural Al2T3, T = S, Se and Te, Cc (No. 9)

compound: Al2S3, Al2Se3, Al2Te3
a (Å): 11.124, 11.622, 12.567
b (Å): 6.395, 6.680, 7.225
c (Å): 6.985, 7.325, 7.939
β (°): 121.7, 121.1, 120.6
energy of formation (kcal/mol): -151, -122, -65